Cu4P3O12 polymorphs (calculated, from a machine-learned potential, ±7 meV/atom)

1) Pna2_1, 217.0 Å³ per formula unit, relative energy 31 meV/atom
   Cu: 4 to 5 O at 1.79–2.27 Å
   P: 4 O at 1.48–1.61 Å
   O: 1 P at 1.48–1.61 Å, 1 to 2 Cu at 1.79–2.27 Å
2) P-1, 229.4 Å³ per formula unit, relative energy 6 meV/atom
   Cu: 5 O at 1.78–2.40 Å
   P: 4 O at 1.48–1.58 Å
   O: 1 P at 1.48–1.58 Å, 1 to 2 Cu at 1.78–2.40 Å
3) C2/c, 216.7 Å³ per formula unit, relative energy 0 meV/atom
   Cu: 4 to 6 O at 1.82–2.40 Å
   P: 4 O at 1.49–1.63 Å
   O: 1 P at 1.49–1.63 Å, 1 to 2 Cu at 1.82–2.40 Å

Li4Cu7P6O24 polymorphs (±30 kJ/mol)

1) C2/m, 444.3 Å³ per formula unit, energy above the lowest 29.2 kJ/mol; a = 10.993 Å, b = 13.446 Å, c = 6.209 Å, β = 104.5 °
   Li: 3 to 4 O at 1.89–2.13 Å
   Cu: 4 to 6 O at 1.90–2.23 Å
   P: 4 O at 1.51–1.56 Å
   O: 1 P at 1.51–1.56 Å, 0 to 2 Cu at 1.90–2.23 Å, 0 to 2 Li at 1.89–2.13 Å
2) P-1, 448.6 Å³ per formula unit, energy above the lowest 0.0 kJ/mol; a = 6.235 Å, b = 8.706 Å, c = 8.708 Å, α = 101.6 °, β = 98.8 °, γ = 99.2 °
   Li: 4 O at 1.88–2.27 Å
   Cu: 4 to 6 O at 1.89–2.22 Å
   P: 4 O at 1.52–1.55 Å
   O: 1 P at 1.52–1.55 Å, 0 to 2 Cu at 1.89–2.22 Å, 0 to 3 Li at 1.88–2.27 Å

Crystal structures (±0.05 eV per atom)

### LiCuPO4
Space group P2_1 (No. 4), 28 atoms in the conventional cell
Cell: a = 8.034 Å, b = 5.077 Å, c = 8.714 Å, β = 93.58 °
Li ×2 at 0.9989 0.3563 0.0958; neighbours 5 O at 1.88–2.26 Å
Li ×2 at 0.5536 0.8460 0.3704; neighbours 3 O at 1.84–1.90 Å
Cu ×2 at 0.8886 0.9815 0.4005; neighbours 5 O at 1.96–2.17 Å
Cu ×2 at 0.6572 0.4273 0.9555; neighbours 5 O at 1.92–2.16 Å
P ×2 at 0.7983 0.5574 0.6218; neighbours 4 O at 1.52–1.55 Å
P ×2 at 0.7303 0.8873 0.0738; neighbours 4 O at 1.52–1.56 Å
O ×2 at 0.9465 0.6465 0.7310; neighbours 1 P at 1.54 Å, 1 Li at 1.88 Å, 1 Cu at 1.99 Å
O ×2 at 0.8841 0.3591 0.5174; neighbours 1 P at 1.55 Å, 2 Cu at 2.02–2.17 Å
O ×2 at 0.7929 0.1162 0.9789; neighbours 1 P at 1.53 Å, 1 Cu at 1.92 Å, 2 Li at 2.25 Å
O ×2 at 0.8489 0.6538 0.0547; neighbours 1 P at 1.54 Å, 2 Li at 1.95–2.11 Å, 1 Cu at 2.07 Å
O ×2 at 0.7307 0.7907 0.5220; neighbours 1 P at 1.55 Å, 1 Li at 1.90 Å, 1 Cu at 1.96 Å
O ×2 at 0.7082 0.9718 0.2381; neighbours 1 P at 1.52 Å, 1 Li at 1.86 Å, 1 Cu at 1.96 Å
O ×2 at 0.6563 0.4420 0.7073; neighbours 1 P at 1.52 Å, 1 Li at 1.84 Å, 1 Cu at 2.16 Å
O ×2 at 0.5615 0.7721 0.0052; neighbours 1 P at 1.56 Å, 2 Cu at 1.97 Å
Volume 88.7 Å³ per formula unit, formation energy −14.58 eV per formula unit

---

### Na8MgNi2O8
Space group P1 (No. 1), 19 atoms in the conventional cell
Cell: a = 5.758 Å, b = 5.836 Å, c = 8.483 Å, α = 84.51 °, β = 73.28 °, γ = 69.28 °
Na ×1 at 0.6723 0.9901 0.7970; neighbours 5 O at 2.27–2.69 Å
Na ×1 at 0.1083 0.5090 0.8716; neighbours 5 O at 2.34–2.94 Å
Na ×1 at 0.6693 0.5388 0.6848; neighbours 5 O at 2.36–2.54 Å
Na ×1 at 0.2006 0.0129 0.6767; neighbours 5 O at 2.27–2.61 Å
Na ×1 at 0.6730 0.0264 0.4199; neighbours 5 O at 2.22–2.99 Å
Na ×1 at 0.8899 0.5107 0.2847; neighbours 4 O at 2.35–2.42 Å
Na ×1 at 0.4480 0.1457 0.1286; neighbours 4 O at 2.25–2.77 Å
Na ×1 at 0.5761 0.5692 0.0533; neighbours 4 O at 2.22–2.33 Å
Mg ×1 at 0.2005 0.8336 0.3453; neighbours 4 O at 1.89–2.10 Å
Ni ×1 at 0.3099 0.5086 0.5180; neighbours 4 O at 1.76–1.93 Å
Ni ×1 at 0.0167 0.9847 0.0195; neighbours 4 O at 1.85–1.91 Å
O ×1 at 0.8510 0.2424 0.8952; neighbours 1 Ni at 1.88 Å, 6 Na at 2.25–2.77 Å
O ×1 at 0.3379 0.8016 0.8914; neighbours 1 Ni at 1.85 Å, 5 Na at 2.24–2.54 Å
O ×1 at 0.9796 0.7577 0.5740; neighbours 1 Ni at 1.90 Å, 1 Mg at 2.10 Å, 5 Na at 2.33–2.94 Å
O ×1 at 0.4392 0.2785 0.6499; neighbours 1 Ni at 1.76 Å, 5 Na at 2.27–2.43 Å
O ×1 at 0.4778 0.7510 0.4566; neighbours 1 Ni at 1.93 Å, 1 Mg at 1.98 Å, 4 Na at 2.22–2.51 Å
O ×1 at 0.3176 0.4695 0.2971; neighbours 1 Ni at 1.89 Å, 1 Mg at 2.03 Å, 4 Na at 2.25–2.99 Å
O ×1 at 0.8066 0.7958 0.0713; neighbours 1 Ni at 1.85 Å, 5 Na at 2.22–2.69 Å
O ×1 at 0.0440 0.0927 0.2171; neighbours 1 Mg at 1.89 Å, 1 Ni at 1.91 Å, 3 Na at 2.35–2.45 Å
Volume 255.3 Å³ per formula unit, formation energy −28.09 eV per formula unit

---

### HfTaN2
Space group R-3m (No. 166), 12 atoms in the conventional cell
Cell: a = 3.152 Å, c = 15.331 Å
Hf ×3 at 0.0000 0.0000 0.0000; neighbours 6 N at 2.22 Å
Ta ×3 at 0.3333 0.6667 0.1667; neighbours 6 N at 2.22 Å
N ×6 at 0.6667 0.3333 0.0835; neighbours 3 Ta at 2.22 Å, 3 Hf at 2.22 Å
Volume 44.0 Å³ per formula unit, formation energy −5.64 eV per formula unit

---

### Tm4PtCd
Space group F-43m (No. 216), 96 atoms in the conventional cell
Cell: a = 13.408 Å
Tm ×16 at 0.6034 0.6034 0.6034; neighbours 3 Pt at 2.81 Å, 3 Cd at 3.30 Å, 9 Tm at 3.44–3.92 Å
Tm ×24 at 0.4395 0.7500 0.7500; neighbours 2 Pt at 2.79 Å, 2 Cd at 3.44 Å, 10 Tm at 3.54–3.59 Å
Tm ×24 at 0.8140 0.0000 0.0000; neighbours 2 Cd at 3.21 Å, 10 Tm at 3.44–3.55 Å, 2 Pt at 3.44 Å
Cd ×16 at 0.8312 0.8312 0.8312; neighbours 3 Cd at 3.08 Å, 9 Tm at 3.21–3.44 Å
Pt ×16 at 0.3936 0.3936 0.3936; neighbours 9 Tm at 2.79–3.44 Å
Volume 150.6 Å³ per formula unit, formation energy −3.68 eV per formula unit

---

### MgH12SO9
Space group P1 (No. 1), 23 atoms in the conventional cell
Cell: a = 5.191 Å, b = 6.351 Å, c = 6.956 Å, α = 64.09 °, β = 82.69 °, γ = 79.20 °
Mg ×1 at 0.9354 0.3421 0.2174; neighbours 6 O at 1.99–2.15 Å
H ×1 at 0.3785 0.5452 0.0954; neighbours 1 O at 0.97 Å
H ×1 at 0.3926 0.5480 0.5151; neighbours 1 O at 0.99 Å
H ×1 at 0.3469 0.0942 0.4709; neighbours 1 O at 0.97 Å
H ×1 at 0.8027 0.7461 0.2858; neighbours 1 O at 0.98 Å
H ×1 at 0.1084 0.5291 0.6154; neighbours 1 O at 0.97 Å
H ×1 at 0.4850 0.9630 0.7914; neighbours 1 O at 0.97 Å
H ×1 at 0.1869 0.9140 0.4727; neighbours 1 O at 0.98 Å
H ×1 at 0.8893 0.0785 0.7230; neighbours 1 O at 0.98 Å
H ×1 at 0.6689 0.7715 0.7416; neighbours 1 O at 0.98 Å
H ×1 at 0.2737 0.9354 0.0812; neighbours 1 H at 0.74 Å
H ×1 at 0.3901 0.8602 0.1418; neighbours 1 H at 0.74 Å
H ×1 at 0.2670 0.5518 0.8902; neighbours 1 O at 0.98 Å
S ×1 at 0.7289 0.2271 0.9371; neighbours 3 O at 1.51–1.61 Å
O ×1 at 0.2589 0.6043 0.6040; neighbours 2 H at 0.97–0.99 Å
O ×1 at 0.8414 0.5755 0.3720; neighbours 1 H at 0.98 Å, 1 O at 1.50 Å, 1 Mg at 2.14 Å
O ×1 at 0.6174 0.4767 0.3407; neighbours 1 O at 1.50 Å, 1 Mg at 1.99 Å
O ×1 at 0.1808 0.0845 0.4276; neighbours 2 H at 0.97 Å, 1 Mg at 2.01 Å
O ×1 at 0.8019 0.0745 0.1655; neighbours 1 S at 1.51 Å, 1 Mg at 2.13 Å
O ×1 at 0.6176 0.9424 0.6878; neighbours 2 H at 0.97 Å
O ×1 at 0.7912 0.4639 0.9037; neighbours 1 S at 1.51 Å, 1 Mg at 2.15 Å
O ×1 at 0.9676 0.1477 0.7993; neighbours 1 H at 0.98 Å, 1 S at 1.61 Å
O ×1 at 0.2283 0.5244 0.0395; neighbours 2 H at 0.97 Å, 1 Mg at 2.03 Å
Volume 202.3 Å³ per formula unit, formation energy −25.32 eV per formula unit

---

### BaCaMn4O12
Space group P1 (No. 1), 18 atoms in the conventional cell
Cell: a = 5.992 Å, b = 6.626 Å, c = 6.661 Å, α = 89.40 °, β = 89.95 °, γ = 89.94 °
Ba ×1 at 0.0005 0.5890 0.4372; neighbours 8 O at 2.59–2.94 Å
Ca ×1 at 0.5014 0.8906 0.9099; neighbours 8 O at 2.46–2.67 Å
Mn ×1 at 0.2571 0.0463 0.4026; neighbours 4 O at 1.61–1.81 Å
Mn ×1 at 0.7442 0.0458 0.4014; neighbours 4 O at 1.61–1.81 Å
Mn ×1 at 0.2537 0.4509 0.9296; neighbours 4 O at 1.61–1.80 Å
Mn ×1 at 0.7443 0.4462 0.9328; neighbours 4 O at 1.61–1.80 Å
O ×1 at 0.2572 0.8913 0.2086; neighbours 1 Mn at 1.66 Å, 1 Ca at 2.47 Å, 1 Ba at 2.94 Å
O ×1 at 0.7450 0.8896 0.2084; neighbours 1 Mn at 1.66 Å, 1 Ca at 2.47 Å, 1 Ba at 2.93 Å
O ×1 at 0.2672 0.2273 0.8378; neighbours 1 Mn at 1.61 Å, 1 Ca at 2.67 Å
O ×1 at 0.7308 0.2203 0.8465; neighbours 1 Mn at 1.61 Å, 1 Ca at 2.61 Å
O ×1 at 0.2613 0.2788 0.3321; neighbours 1 Mn at 1.61 Å, 1 Ba at 2.68 Å
O ×1 at 0.7401 0.2783 0.3300; neighbours 1 Mn at 1.61 Å, 1 Ba at 2.69 Å
O ×1 at 0.2578 0.6356 0.7568; neighbours 1 Mn at 1.67 Å, 1 Ca at 2.46 Å, 1 Ba at 2.65 Å
O ×1 at 0.7400 0.6270 0.7558; neighbours 1 Mn at 1.67 Å, 1 Ca at 2.49 Å, 1 Ba at 2.65 Å
O ×1 at 0.5012 0.9809 0.5501; neighbours 2 Mn at 1.81 Å, 1 Ca at 2.46 Å
O ×1 at 0.0001 0.9849 0.5317; neighbours 2 Mn at 1.81 Å, 1 Ba at 2.70 Å
O ×1 at 0.4985 0.5259 0.0663; neighbours 2 Mn at 1.80 Å, 1 Ca at 2.62 Å
O ×1 at 0.9996 0.4913 0.0624; neighbours 2 Mn at 1.78 Å, 1 Ba at 2.59 Å
Volume 264.5 Å³ per formula unit, formation energy −31.63 eV per formula unit

---

### LiVPO4
Space group P-1 (No. 2), 28 atoms in the conventional cell
Cell: a = 5.506 Å, b = 6.404 Å, c = 9.240 Å, α = 72.90 °, β = 79.23 °, γ = 73.85 °
Li ×2 at 0.8248 0.3719 0.8606; neighbours 5 O at 2.10–2.35 Å
Li ×2 at 0.2996 0.4693 0.7670; neighbours 4 O at 2.04–2.08 Å
V ×2 at 0.7833 0.1645 0.5801; neighbours 6 O at 2.06–2.18 Å
V ×2 at 0.3015 0.9477 0.7882; neighbours 6 O at 2.09–2.27 Å
P ×2 at 0.8452 0.8173 0.9140; neighbours 4 O at 1.52–1.56 Å
P ×2 at 0.6781 0.6960 0.5445; neighbours 4 O at 1.51–1.56 Å
O ×2 at 0.6624 0.7287 0.8566; neighbours 1 P at 1.52 Å, 1 V at 2.17 Å, 1 Li at 2.20 Å
O ×2 at 0.1237 0.6741 0.9068; neighbours 1 P at 1.55 Å, 2 Li at 2.04–2.14 Å, 1 V at 2.16 Å
O ×2 at 0.2393 0.1793 0.9189; neighbours 1 P at 1.53 Å, 2 Li at 2.04–2.35 Å, 1 V at 2.09 Å
O ×2 at 0.8704 0.0538 0.8110; neighbours 1 P at 1.56 Å, 2 V at 2.14–2.27 Å, 1 Li at 2.16 Å
O ×2 at 0.8476 0.8476 0.5454; neighbours 1 P at 1.53 Å, 2 V at 2.07–2.14 Å
O ×2 at 0.4017 0.7561 0.6239; neighbours 1 P at 1.56 Å, 1 Li at 2.08 Å, 2 V at 2.13–2.17 Å
O ×2 at 0.7964 0.4564 0.6256; neighbours 1 P at 1.51 Å, 1 V at 2.06 Å, 1 Li at 2.10 Å
O ×2 at 0.3690 0.2649 0.6238; neighbours 1 P at 1.56 Å, 1 Li at 2.04 Å, 2 V at 2.18–2.23 Å
Volume 74.3 Å³ per formula unit, formation energy −17.44 eV per formula unit

---

### SnH4Cl4O2
Space group Pbcn (No. 60), 44 atoms in the conventional cell
Cell: a = 9.208 Å, b = 7.166 Å, c = 11.020 Å
Sn ×4 at 0.0000 0.9348 0.7500; neighbours 2 O at 2.17 Å, 4 Cl at 2.33–2.41 Å
H ×8 at 0.9782 0.1973 0.5634; neighbours 1 O at 0.98 Å
H ×8 at 0.8222 0.1806 0.6240; neighbours 1 O at 0.98 Å
Cl ×8 at 0.0853 0.7097 0.8962; neighbours 1 Sn at 2.41 Å
Cl ×8 at 0.2222 0.9706 0.6514; neighbours 1 Sn at 2.33 Å
O ×8 at 0.9261 0.1634 0.6372; neighbours 2 H at 0.98 Å, 1 Sn at 2.17 Å
Volume 181.8 Å³ per formula unit, formation energy −12.74 eV per formula unit

LiCu2PO4 polymorphs (±7 meV/atom)

A) P1, 84.7 Å³ per formula unit, relative energy 5 meV/atom; a = 5.416 Å, b = 6.191 Å, c = 10.118 Å, α = 89.3 °, β = 87.8 °, γ = 88.9 °
   Li: 4 O at 1.93–2.10 Å
   Cu: 4 O at 1.97–2.31 Å
   P: 4 O at 1.53–1.56 Å
   O: 1 P at 1.53–1.56 Å, 0 to 3 Li at 1.93–2.10 Å, 0 to 3 Cu at 1.97–2.31 Å
B) Pc, 84.3 Å³ per formula unit, relative energy 0 meV/atom; a = 5.119 Å, b = 5.275 Å, c = 8.022 Å, β = 128.9 °
   Li: 4 O at 1.92–1.96 Å
   Cu: 4 O at 2.02–2.30 Å
   P: 4 O at 1.53–1.55 Å
   O: 1 P at 1.53–1.55 Å, 1 Li at 1.92–1.96 Å, 2 Cu at 2.02–2.30 Å
C) P1, 85.2 Å³ per formula unit, relative energy 7 meV/atom; a = 5.415 Å, b = 6.192 Å, c = 10.167 Å, α = 88.8 °, β = 89.2 °, γ = 89.1 °
   Li: 4 O at 1.91–2.08 Å
   Cu: 4 O at 1.93–2.45 Å
   P: 4 O at 1.53–1.56 Å
   O: 1 P at 1.53–1.56 Å, 0 to 2 Li at 1.91–2.08 Å, 1 to 3 Cu at 1.93–2.45 Å

Cu3MS4 (Pmn2_1), M = P, As and Sb (±0.03 eV/atom)

- Cu3PS4: a 7.232 Å, b 6.299 Å, c 6.053 Å, volume per formula unit 137.9 Å³, energy of formation -0.422 eV/atom
- Cu3AsS4: a 7.363 Å, b 6.400 Å, c 6.125 Å, volume per formula unit 144.3 Å³, energy of formation -0.323 eV/atom
- Cu3SbS4: a 7.537 Å, b 6.540 Å, c 6.256 Å, volume per formula unit 154.2 Å³, energy of formation -0.337 eV/atom

Solid-state reactions, energies at 0 K

CuS + 2 EuS ⟶ CuEu2S3   -37 ± 13 kJ/mol
ZrTe2 + TiTe2 ⟶ ZrTiTe4   7 ± 17 kJ/mol
2 GeO2 + Rb2O ⟶ Rb2Ge2O5   -278 ± 14 kJ/mol
ZrS2 + Ho2S3 ⟶ Ho2ZrS5   -26 ± 18 kJ/mol
TiO2 + Sm2O3 ⟶ Sm2TiO5   -79 ± 13 kJ/mol
InI3 + NaI ⟶ NaInI4   -13 ± 4 kJ/mol
Li2O + 3 Sb2O5 ⟶ 2 LiSb3O8   -393 ± 40 kJ/mol
5 B2O3 + 3 Bi2O3 ⟶ 2 Bi3B5O12   -234 ± 60 kJ/mol

Cu–S compounds (±0.03 eV per atom of the compound)

Cu2S: S per Cu 0.50; formation energy per Cu -0.42 eV; formation energy per S -0.83 eV. Cu9S5: S per Cu 0.56; formation energy per Cu -0.39 eV; formation energy per S -0.71 eV. Cu7S4: S per Cu 0.57; formation energy per Cu -0.44 eV; formation energy per S -0.77 eV. CuS: S per Cu 1.00; formation energy per Cu -0.56 eV; formation energy per S -0.56 eV. CuS2: S per Cu 2.00; formation energy per Cu -0.59 eV; formation energy per S -0.29 eV.

7 Cu9S5 + S → 9 Cu7S4: -2.73 ± 1.4 eV, or -2.73 per S
Cu7S4 + 3 S -> 7 CuS: -0.87 ± 0.5 eV, or -0.29 per S

Lowest-energy products of mixtures of solids, 0 K

CuS + 2 PbS2 = S + CuS2 + 2 PbS   -4 ± 6 kcal/mol
Pm2S3 + Pd: no products of lower energy found
14 IrF4 + 28 Sn = 9 Ir + 7 Sn3F8 + Ir5Sn7   -2349 ± 18 kcal/mol